# Relaxed crystal structures (calculated, from a machine-learned potential, ±5 kJ/mol per atom)

K2Al2O3F2
Space group C2/m (No. 12), 36 atoms in the conventional cell
Cell: a = 11.209 Å, b = 8.104 Å, c = 6.062 Å, β = 91.61 °
K ×4 at 0.8387 0.0000 0.3306; neighbours 7 O at 2.65–3.48 Å, 4 F at 2.78–3.10 Å
K ×4 at 0.6004 0.0000 0.7412; neighbours 4 F at 2.63–3.08 Å, 5 O at 2.73–3.10 Å
Al ×8 at 0.6255 0.2977 0.1474; neighbours 3 O at 1.72 Å, 1 F at 1.73 Å
O ×4 at 0.2500 0.7500 0.0000; neighbours 2 Al at 1.72 Å, 4 K at 3.00–3.04 Å
O ×4 at 0.8773 0.0000 0.7634; neighbours 2 Al at 1.73 Å, 4 K at 2.65–3.48 Å
O ×4 at 0.5000 0.2353 0.0000; neighbours 2 Al at 1.72 Å, 4 K at 2.73–3.48 Å
F ×8 at 0.6318 0.1827 0.3881; neighbours 1 Al at 1.73 Å, 4 K at 2.63–3.10 Å
Volume 137.6 Å³ per formula unit, formation energy -2798 kJ/mol

---

MgCl2
Space group P-3m1 (No. 164), 3 atoms in the conventional cell
Cell: a = 3.614 Å, c = 5.846 Å
Mg ×1 at 0.0000 0.0000 0.5000; neighbours 6 Cl at 2.49 Å
Cl ×2 at 0.3333 0.6667 0.7323; neighbours 3 Mg at 2.49 Å
Volume 66.1 Å³ per formula unit, formation energy -644 kJ/mol

---

ReAl12
Space group Im-3 (No. 204), 26 atoms in the conventional cell
Cell: a = 7.493 Å
Al ×24 at 0.6879 0.5000 0.1918; neighbours 1 Re at 2.70 Å, 10 Al at 2.74–2.87 Å
Re ×2 at 0.5000 0.5000 0.5000; neighbours 12 Al at 2.70 Å
Volume 210.3 Å³ per formula unit, formation energy -171 kJ/mol

---

AgCdInTe3
Space group Cm (No. 8), 12 atoms in the conventional cell
Cell: a = 15.064 Å, b = 4.535 Å, c = 6.453 Å, β = 115.33 °
Cd ×2 at 0.1645 0.5000 0.6631; neighbours 4 Te at 2.77–2.83 Å
In ×2 at 0.3357 0.0000 0.3475; neighbours 4 Te at 2.73–2.83 Å
Ag ×2 at 0.4994 0.5000 0.9910; neighbours 4 Te at 2.74–2.79 Å
Te ×2 at 0.0005 0.5000 0.7542; neighbours 1 In at 2.73 Å, 2 Ag at 2.74 Å, 1 Cd at 2.77 Å
Te ×2 at 0.1648 0.0000 0.4090; neighbours 1 In at 2.77 Å, 1 Ag at 2.78 Å, 2 Cd at 2.80 Å
Te ×2 at 0.3351 0.5000 0.0853; neighbours 1 Ag at 2.79 Å, 2 In at 2.83 Å, 1 Cd at 2.83 Å
Volume 199.2 Å³ per formula unit, formation energy -225 kJ/mol

---

CeScSi
Space group I4/mmm (No. 139), 12 atoms in the conventional cell
Cell: a = 4.293 Å, c = 15.836 Å
Ce ×4 at 0.5000 0.5000 0.1767; neighbours 5 Si at 3.16–3.21 Å, 4 Sc at 3.53 Å, 8 Ce at 3.82–4.29 Å
Sc ×4 at 0.5000 0.0000 0.0000; neighbours 4 Si at 2.87 Å, 4 Sc at 3.04 Å, 4 Ce at 3.53 Å
Si ×4 at 0.5000 0.5000 0.3793; neighbours 4 Sc at 2.87 Å, 5 Ce at 3.16–3.21 Å
Volume 73.0 Å³ per formula unit, formation energy -193 kJ/mol

---

La5Ti6S3Cl3O15
Space group C2/m (No. 12), 128 atoms in the conventional cell
Cell: a = 17.537 Å, b = 12.364 Å, c = 12.317 Å, β = 134.62 °
La ×4 at 0.5000 0.1595 0.0000; neighbours 6 O at 2.54–2.74 Å, 2 Cl at 2.84 Å, 2 S at 3.14 Å
La ×4 at 0.7500 0.2500 0.5000; neighbours 6 O at 2.54–2.56 Å, 2 S at 3.24 Å, 4 Cl at 3.24–3.26 Å
La ×4 at 0.7500 0.2500 0.0000; neighbours 6 O at 2.57–2.59 Å, 2 Cl at 3.23 Å, 4 S at 3.24–3.31 Å
La ×4 at 0.9874 0.0000 0.3189; neighbours 6 O at 2.61–2.90 Å, 3 S at 2.80–3.03 Å, 1 Cl at 3.33 Å
La ×4 at 0.6514 0.0000 0.6559; neighbours 6 O at 2.47–2.69 Å, 1 S at 2.83 Å, 3 Cl at 2.86–3.27 Å
Ti ×4 at 0.8036 0.5000 0.6711; neighbours 5 O at 1.84–2.02 Å, 1 Cl at 2.63 Å
Ti ×8 at 0.0009 0.6459 0.3008; neighbours 5 O at 1.87–2.04 Å, 1 S at 2.41 Å
Ti ×4 at 0.8015 0.5000 0.9518; neighbours 5 O at 1.84–2.05 Å, 1 S at 2.36 Å
Ti ×8 at 0.6353 0.3041 0.6328; neighbours 5 O at 1.84–2.03 Å, 1 Cl at 2.57 Å
S ×8 at 0.5032 0.3145 0.2051; neighbours 1 Ti at 2.41 Å, 4 La at 2.80–3.31 Å
S ×4 at 0.7063 0.5000 0.0225; neighbours 1 Ti at 2.36 Å, 4 La at 2.83–3.24 Å
Cl ×8 at 0.8162 0.7944 0.8169; neighbours 1 Ti at 2.57 Å, 4 La at 2.84–3.27 Å
Cl ×4 at 0.2934 0.5000 0.6158; neighbours 1 Ti at 2.63 Å, 4 La at 2.86–3.33 Å
O ×8 at 0.1127 0.6106 0.2975; neighbours 2 Ti at 1.84–2.04 Å, 2 La at 2.56–2.74 Å
O ×8 at 0.6854 0.6104 0.5714; neighbours 2 Ti at 1.84–2.02 Å, 2 La at 2.54–2.90 Å
O ×4 at 0.8717 0.5000 0.8729; neighbours 2 Ti at 1.85–2.04 Å, 2 La at 2.54 Å
O ×8 at 0.8919 0.6126 0.0756; neighbours 2 Ti at 1.84–2.02 Å, 2 La at 2.59–2.70 Å
O ×8 at 0.6869 0.6116 0.7956; neighbours 2 Ti at 1.84–2.05 Å, 2 La at 2.57–2.68 Å
O ×4 at 0.0007 0.5000 0.3679; neighbours 2 Ti at 1.99 Å, 2 La at 2.47–2.53 Å
O ×8 at 0.1156 0.3168 0.5074; neighbours 2 Ti at 1.88–2.00 Å, 2 La at 2.56–2.69 Å
O ×4 at 0.5000 0.3723 0.5000; neighbours 2 Ti at 1.89 Å, 2 La at 2.61 Å
O ×8 at 0.1111 0.3153 0.7188; neighbours 2 Ti at 1.87–2.03 Å, 2 La at 2.59–2.66 Å
Volume 475.3 Å³ per formula unit, formation energy -9941 kJ/mol

---

# Relaxed crystal structures (±0.05 eV/atom)

CsSc3H6Se6O20
Space group Pnma (No. 62), 144 atoms in the conventional cell
Cell: a = 16.504 Å, b = 13.116 Å, c = 9.526 Å
Cs ×4 at 0.2886 0.7500 0.9973; neighbours 12 O at 3.12–3.74 Å
Sc ×4 at 0.0569 0.7500 0.4397; neighbours 6 O at 2.03–2.21 Å
Sc ×8 at 0.1246 0.4996 0.8200; neighbours 6 O at 2.06–2.15 Å
H ×8 at 0.9782 0.5959 0.5939; neighbours 1 O at 0.98 Å
H ×8 at 0.9362 0.5912 0.4463; neighbours 1 O at 0.97 Å
H ×8 at 0.8114 0.5373 0.6960; neighbours 1 O at 1.00 Å
Se ×8 at 0.2114 0.5961 0.5103; neighbours 3 O at 1.68–1.70 Å
Se ×4 at 0.0733 0.7500 0.8194; neighbours 3 O at 1.69 Å
Se ×8 at 0.9174 0.4916 0.8375; neighbours 3 O at 1.67–1.75 Å
Se ×4 at 0.0753 0.2500 0.8449; neighbours 3 O at 1.69 Å
O ×8 at 0.1228 0.3472 0.7633; neighbours 1 Se at 1.69 Å, 1 Sc at 2.07 Å, 1 Cs at 3.19 Å
O ×8 at 0.9236 0.5540 0.9899; neighbours 1 Se at 1.67 Å, 1 Sc at 2.10 Å
O ×8 at 0.0022 0.5282 0.7528; neighbours 1 Se at 1.69 Å, 1 Sc at 2.15 Å
O ×8 at 0.1389 0.6351 0.3978; neighbours 1 Se at 1.69 Å, 1 Sc at 2.06 Å
O ×4 at 0.0938 0.7500 0.6453; neighbours 1 Se at 1.69 Å, 1 Sc at 2.05 Å
O ×8 at 0.2584 0.5091 0.4056; neighbours 1 Se at 1.70 Å, 1 Sc at 2.10 Å, 1 Cs at 3.59 Å
O ×8 at 0.9676 0.6347 0.5079; neighbours 2 H at 0.97 Å, 1 Sc at 2.21 Å, 1 Cs at 3.32 Å
O ×4 at 0.9851 0.2500 0.7605; neighbours 1 Se at 1.69 Å, 1 Sc at 2.03 Å
O ×8 at 0.1315 0.6522 0.8749; neighbours 1 Se at 1.69 Å, 1 Sc at 2.07 Å, 1 Cs at 3.12 Å
O ×8 at 0.1596 0.5148 0.6131; neighbours 1 Se at 1.68 Å, 1 Sc at 2.06 Å, 1 Cs at 3.74 Å
O ×8 at 0.8495 0.5761 0.7574; neighbours 1 H at 1.00 Å, 1 Se at 1.75 Å, 1 Cs at 3.48 Å
Volume 515.5 Å³ per formula unit, formation energy −1.719 eV/atom

La12Ni6Pb
Space group Im-3 (No. 204), 38 atoms in the conventional cell
Cell: a = 10.214 Å
La ×24 at 0.5000 0.6848 0.8072; neighbours 4 Ni at 2.78–3.73 Å, 1 Pb at 3.66 Å, 10 La at 3.77–3.94 Å
Ni ×12 at 0.6226 0.5000 0.0000; neighbours 1 Ni at 2.50 Å, 8 La at 2.78–3.73 Å
Pb ×2 at 0.5000 0.5000 0.5000; neighbours 12 La at 3.66 Å
Volume 532.8 Å³ per formula unit, formation energy −0.285 eV/atom
Same arrangement of atoms: Nd12Co6In, Sm12Co6Sn, Gd12Co6Pb, Nd12Co6Sn